# Crystal structures (calculated, ±5 kJ/mol per atom)

### Rb2AlAuBr6
Space group Fm-3m (No. 225), 40 atoms in the conventional cell
Cell: a = 10.560 Å
Rb ×8 at 0.2500 0.2500 0.2500; neighbours 12 Br at 3.74 Å
Al ×4 at 0.5000 0.5000 0.5000; neighbours 6 Br at 2.49 Å
Au ×4 at 0.0000 0.5000 0.5000; neighbours 6 Br at 2.79 Å
Br ×24 at 0.7362 0.0000 0.0000; neighbours 1 Al at 2.49 Å, 1 Au at 2.79 Å, 4 Rb at 3.74 Å
Volume 294.4 Å³ per formula unit, formation energy -1218 kJ/mol
Same arrangement of atoms: Cs2NaTlCl6, Ba2HoMoO6, Rb2NaSbF6, K2TlMoF6

### CeAuAl
Space group Pnma (No. 62), 12 atoms in the conventional cell
Cell: a = 7.526 Å, b = 4.568 Å, c = 7.668 Å
Ce ×4 at 0.0093 0.2500 0.3084; neighbours 6 Au at 3.09–3.46 Å, 6 Al at 3.17–3.43 Å, 6 Ce at 3.72–4.57 Å
Al ×4 at 0.1696 0.2500 0.9193; neighbours 4 Au at 2.66–2.78 Å, 6 Ce at 3.17–3.43 Å
Au ×4 at 0.2998 0.2500 0.5937; neighbours 4 Al at 2.66–2.78 Å, 6 Ce at 3.09–3.46 Å
Volume 65.9 Å³ per formula unit, formation energy -221 kJ/mol

* * *

# Crystal structure (±1.2 kcal/mol per atom)

### CeAuAl
Space group P6_3/mmc (No. 194), 6 atoms in the conventional cell
Cell: a = 4.558 Å, c = 7.593 Å
Ce ×2; neighbours 6 Au at 3.24 Å, 6 Al at 3.24 Å, 8 Ce at 3.80–4.56 Å
Al ×2; neighbours 3 Au at 2.63 Å, 6 Ce at 3.24 Å
Au ×2; neighbours 3 Al at 2.63 Å, 6 Ce at 3.24 Å
Volume 68.3 Å³ per formula unit, formation energy -49 kcal/mol